Relaxed crystal structure (calculated, ±0.7 kcal/mol per atom)

### Na2Al3NbP4S2O24
Space group P1 (No. 1), 108 atoms in the conventional cell
Cell: a = 8.320 Å, b = 8.323 Å, c = 21.528 Å, α = 90.02 °, β = 90.10 °, γ = 119.92 °
Na: neighbours 6 O at 2.24–2.64 Å
Nb: neighbours 6 O at 1.89–2.05 Å
Al: neighbours 6 O at 1.79–2.05 Å
P: neighbours 4 O at 1.49–1.59 Å
S: neighbours 4 O at 1.44–1.52 Å
O: neighbours 0 to 1 S at 1.44–1.52 Å, 0 to 1 Al at 1.79–2.05 Å, 0 to 1 P at 1.49–1.59 Å, 0 to 1 Nb at 1.89–2.05 Å, 0 to 1 Na at 2.24–2.64 Å
Volume 430.7 Å³ per formula unit, formation energy -2155 kcal/mol